## Polymorphs of SrAl2Cl8 (calculated, ±7 meV/atom)

1) I4_1/acd, 324.2 Å³ per formula unit, energy above the lowest 8 meV/atom
   Sr: 8 Cl at 3.00–3.07 Å
   Al: 4 Cl at 2.13 Å
   Cl: 1 Al at 2.13 Å, 1 Sr at 3.00–3.07 Å

2) P2/c, 299.2 Å³ per formula unit, energy above the lowest 0 meV/atom
   Sr: 8 Cl at 2.99–3.04 Å
   Al: 4 Cl at 2.14 Å
   Cl: 1 Al at 2.14 Å, 1 Sr at 2.99–3.04 Å

3) Pbca, 317.6 Å³ per formula unit, energy above the lowest 4 meV/atom
   Sr: 8 Cl at 2.99–3.04 Å
   Al: 4 Cl at 2.13 Å
   Cl: 1 Al at 2.13 Å, 1 Sr at 2.99–3.04 Å

---

## Reaction energies between solids at 0 K

3 SrCl2 + 2 AlBr3 → 3 SrBr2 + 2 AlCl3
Formation energies (eV): SrCl2 -8.679; AlBr3 -5.154; SrBr2 -7.359; AlCl3 -7.366.
ΔE = 3×(-7.359) + 2×(-7.366) − 3×(-8.679) − 2×(-5.154) ≈ -0.46 ± 0.12 eV

Na2Te + SrBr2 → 2 NaBr + SrTe
Formation energies (eV): Na2Te -3.33; SrBr2 -7.36; NaBr -3.68; SrTe -4.04.
ΔE = 2×(-3.68) + 1×(-4.04) − 1×(-3.33) − 1×(-7.36) = -0.71 ± 0.18 eV

2 Li3N + 3 K2O → 3 Li2O + 2 K3N
Formation energies (eV): Li3N -1.739; K2O -3.628; Li2O -6.229; K3N 1.928.
ΔE = 3×(-6.229) + 2×(1.928) − 2×(-1.739) − 3×(-3.628) ≈ -0.47 ± 0.6 eV

2 AgBr + ZnO → Ag2O + ZnBr2
Formation energies (eV): AgBr -0.974; ZnO -3.652; Ag2O -0.361; ZnBr2 -3.321.
ΔE = 1×(-0.361) + 1×(-3.321) − 2×(-0.974) − 1×(-3.652) ≈ 1.92 ± 0.1 eV

K2Se + BeTe → K2Te + BeSe
Formation energies (eV): K2Se -3.842; BeTe -1.117; K2Te -3.557; BeSe -2.106.
ΔE = 1×(-3.557) + 1×(-2.106) − 1×(-3.842) − 1×(-1.117) ≈ -0.70 ± 0.15 eV

3 CaS + Y2Se3 → 3 CaSe + Y2S3
Formation energies (eV): CaS -4.925; Y2Se3 -10.983; CaSe -4.628; Y2S3 -12.183.
ΔE = 3×(-4.628) + 1×(-12.183) − 3×(-4.925) − 1×(-10.983) ≈ -0.31 ± 0.3 eV

---

## Polymorphs of Sr4MgNi2Cl2O6

1) Imm2, 232.5 Å³ per formula unit, relative energy 96 meV/atom; a = 3.728 Å, b = 3.847 Å, c = 32.431 Å
   Sr: 4 to 9 O at 2.33–2.80 Å, 0 to 5 Cl at 2.87–3.71 Å
   Mg: 1 O at 1.89 Å, 5 Cl at 2.43–2.71 Å
   Ni: 4 to 5 O at 1.87–2.25 Å
   Cl: 1 to 4 Mg at 2.43–2.71 Å, 2 to 4 Sr at 2.87–3.71 Å
   O: 1 to 2 Ni at 1.87–2.25 Å, 4 to 5 Sr at 2.33–2.80 Å, 0 to 1 Mg at 1.89 Å
2) P-4m2, 259.3 Å³ per formula unit, relative energy 295 meV/atom; a = 3.900 Å, c = 17.052 Å
   Sr: 4 to 9 O at 2.33–2.87 Å, 0 to 4 Cl at 3.56 Å
   Mg: 4 Cl at 2.50 Å
   Ni: 5 O at 1.94–1.99 Å
   Cl: 2 Mg at 2.50 Å, 4 Sr at 3.56 Å
   O: 1 to 2 Ni at 1.94–1.99 Å, 4 to 5 Sr at 2.33–2.87 Å
3) I4/mmm, 226.2 Å³ per formula unit, relative energy 0 meV/atom; a = 3.940 Å, c = 29.154 Å
   Sr: 4 to 8 O at 2.57–2.65 Å, 0 to 5 Cl at 3.02–3.25 Å
   Mg: 4 O at 1.97 Å
   Ni: 4 O at 1.97 Å
   Cl: 5 Sr at 3.02–3.25 Å
   O: 0 to 2 Ni at 1.97 Å, 4 Sr at 2.57–2.65 Å, 0 to 2 Mg at 1.97 Å
4) P4mm, 243.8 Å³ per formula unit, relative energy 187 meV/atom; a = 3.880 Å, c = 16.195 Å
   Sr: 4 to 8 O at 2.20–3.03 Å, 0 to 5 Cl at 2.84–3.69 Å
   Mg: 4 O at 1.98 Å
   Ni: 5 O at 1.97–2.06 Å
   Cl: 5 Sr at 2.84–3.69 Å
   O: 0 to 2 Mg at 1.98 Å, 1 to 2 Ni at 1.97–2.06 Å, 2 to 5 Sr at 2.20–3.03 Å

---

## Reaction energies between solids at 0 K

3 SrCl2 + 2 GaI3 ⟶ 3 SrI2 + 2 GaCl3
Formation energies (kJ/mol): SrCl2 -837.4; GaI3 -224.8; SrI2 -567.8; GaCl3 -522.1.
ΔE = 3×(-567.8) + 2×(-522.1) − 3×(-837.4) − 2×(-224.8) ≈ 214 ± 12 kJ/mol

6 ZnCl2 + Zr3N4 ⟶ 2 Zn3N2 + 3 ZrCl4
Formation energies (kJ/mol): ZnCl2 -420.0; Zr3N4 -1137.0; Zn3N2 -23.1; ZrCl4 -988.4.
ΔE = 2×(-23.1) + 3×(-988.4) − 6×(-420.0) − 1×(-1137.0) ≈ 646 ± 80 kJ/mol

BeF2 + MgI2 ⟶ BeI2 + MgF2
Formation energies (kJ/mol): BeF2 -1035; MgI2 -367; BeI2 -210; MgF2 -1127.
ΔE = 1×(-210) + 1×(-1127) − 1×(-1035) − 1×(-367) = 65 ± 4 kJ/mol

3 Rb2S + 2 ScBr3 ⟶ 6 RbBr + Sc2S3
Formation energies (kJ/mol): Rb2S -350.8; ScBr3 -711.1; RbBr -388.6; Sc2S3 -1068.4.
ΔE = 6×(-388.6) + 1×(-1068.4) − 3×(-350.8) − 2×(-711.1) ≈ -925 ± 40 kJ/mol

6 AgI + Ca3N2 ⟶ 2 Ag3N + 3 CaI2
Formation energies (kJ/mol): AgI -62; Ca3N2 -407; Ag3N 319; CaI2 -537.
ΔE = 2×(319) + 3×(-537) − 6×(-62) − 1×(-407) = -194 ± 60 kJ/mol

BeSe + CdCl2 ⟶ BeCl2 + CdSe
Formation energies (kJ/mol): BeSe -203; CdCl2 -394; BeCl2 -501; CdSe -145.
ΔE = 1×(-501) + 1×(-145) − 1×(-203) − 1×(-394) = -49 ± 14 kJ/mol

2 BaO + HfI4 ⟶ 2 BaI2 + HfO2
Formation energies (kJ/mol): BaO -552.8; HfI4 -496.3; BaI2 -610.2; HfO2 -1122.2.
ΔE = 2×(-610.2) + 1×(-1122.2) − 2×(-552.8) − 1×(-496.3) ≈ -741 ± 14 kJ/mol

3 CdF2 + 2 AlCl3 ⟶ 3 CdCl2 + 2 AlF3
Formation energies (kJ/mol): CdF2 -705; AlCl3 -711; CdCl2 -394; AlF3 -1515.
ΔE = 3×(-394) + 2×(-1515) − 3×(-705) − 2×(-711) = -675 ± 12 kJ/mol

3 SrTe + 2 LaBr3 ⟶ 3 SrBr2 + La2Te3
Formation energies (kJ/mol): SrTe -390; LaBr3 -885; SrBr2 -710; La2Te3 -882.
ΔE = 3×(-710) + 1×(-882) − 3×(-390) − 2×(-885) = -72 ± 40 kJ/mol

3 CdI2 + 2 AlN ⟶ Cd3N2 + 2 AlI3
Formation energies (kJ/mol): CdI2 -205.5; AlN -314.6; Cd3N2 228.5; AlI3 -302.9.
ΔE = 1×(228.5) + 2×(-302.9) − 3×(-205.5) − 2×(-314.6) ≈ 868 ± 40 kJ/mol

---

## Lowest-energy products of mixtures of solids, 0 K

SrCl2 + Ac: no products of lower energy found
AcI3 + AsI3: no products of lower energy found
ZrO2 + Ga2O3: no products of lower energy found
ScCl3 + AcCl3: no products of lower energy found
6 Rh2Se3 + 13 Hf -> 4 HfRh3 + 9 HfSe2   -3709 ± 150 kJ/mol
MoCl4 + YCl3: no products of lower energy found
CsI + NaI: no products of lower energy found
WBr4 + FeBr2: no products of lower energy found

---

## Crystal structure (±0.05 eV per atom)

SrH2Cl2O
Space group P2_1/c (No. 14), 24 atoms in the conventional cell
Cell: a = 4.219 Å, b = 10.234 Å, c = 10.710 Å, β = 110.73 °
Sr ×4 at 0.2860 0.6506 0.0485; neighbours 3 O at 2.45–2.47 Å, 4 Cl at 3.05–3.26 Å
H ×4 at 0.3779 0.1270 0.6482; neighbours 1 O at 0.96 Å
H ×4 at 0.1641 0.0248 0.1573; neighbours 1 Cl at 1.31 Å
Cl ×4 at 0.9852 0.6929 0.2655; neighbours 3 Sr at 3.05–3.26 Å
Cl ×4 at 0.3629 0.5517 0.6196; neighbours 1 H at 1.31 Å, 1 Sr at 3.13 Å
O ×4 at 0.6890 0.5907 0.9402; neighbours 1 H at 0.96 Å, 3 Sr at 2.45–2.47 Å
Volume 108.1 Å³ per formula unit, formation energy -10.59 eV per formula unit